## Lowest-energy products of mixtures of solids, 0 K (calculated, from a machine-learned potential)

In2O3 + 2 Ho → 2 In + Ho2O3
Formation energies (kJ/mol): In2O3 -929; Ho 0; In 0; Ho2O3 -1888.
ΔE = 2×(0) + 1×(-1888) − 1×(-929) − 2×(0) = -959 ± 13 kJ/mol

SnI4 + RbI: no products of lower energy found